# Crystal structures (computed, machine-learned potential, ±3 kJ/mol per atom)

### NClO
Space group Pnma (No. 62), 12 atoms in the conventional cell
Cell: a = 10.880 Å, b = 5.261 Å, c = 4.011 Å
N ×4 at 0.6622 0.7500 0.6821; neighbours 1 O at 1.10 Å
Cl ×4 at 0.8577 0.7500 0.5352
O ×4 at 0.6006 0.7500 0.4640; neighbours 1 N at 1.10 Å
Volume 57.4 Å³ per formula unit, formation energy 10 kJ/mol

---

### NClO4
Space group P2_12_12_1 (No. 19), 24 atoms in the conventional cell
Cell: a = 6.064 Å, b = 6.134 Å, c = 8.610 Å
N ×4 at 0.8310 0.9578 0.9754; neighbours 1 O at 1.07 Å
Cl ×4 at 0.7163 0.4384 0.7802; neighbours 3 O at 1.48–1.51 Å
O ×4 at 0.8806 0.2599 0.7706; neighbours 1 Cl at 1.48 Å
O ×4 at 0.2229 0.4720 0.9399; neighbours 1 N at 1.07 Å
O ×4 at 0.5055 0.3531 0.7188; neighbours 1 Cl at 1.48 Å
O ×4 at 0.6810 0.4740 0.9520; neighbours 1 Cl at 1.51 Å
Volume 80.1 Å³ per formula unit, formation energy 73 kJ/mol

---

### NClO3
Space group Cm (No. 8), 10 atoms in the conventional cell
Cell: a = 4.821 Å, b = 5.603 Å, c = 6.043 Å, β = 109.02 °
N ×2 at 0.5597 0.5000 0.4530; neighbours 3 O at 1.19–1.47 Å
Cl ×2 at 0.2796 0.0000 0.9098; neighbours 1 O at 1.67 Å
O ×2 at 0.9826 0.0000 0.6694; neighbours 1 N at 1.47 Å, 1 Cl at 1.67 Å
O ×2 at 0.3126 0.0000 0.4706; neighbours 1 N at 1.19 Å
O ×2 at 0.8412 0.0000 0.2873; neighbours 1 N at 1.19 Å
Volume 77.2 Å³ per formula unit, formation energy -26 kJ/mol

---

### P5N6Cl8O2
Space group P-1 (No. 2), 42 atoms in the conventional cell
Cell: a = 9.024 Å, b = 10.587 Å, c = 11.277 Å, α = 62.77 °, β = 68.87 °, γ = 85.12 °
P ×2 at 0.2218 0.6836 0.6470; neighbours 1 N at 1.53 Å, 1 O at 1.57 Å, 2 Cl at 1.97–1.99 Å
P ×2 at 0.5550 0.3280 0.6105; neighbours 2 N at 1.59 Å, 1 O at 1.65 Å
P ×2 at 0.4014 0.0564 0.8038; neighbours 2 N at 1.58 Å, 2 Cl at 1.98 Å
P ×2 at 0.0829 0.2658 0.1873; neighbours 1 O at 1.46 Å, 1 N at 1.60 Å, 2 Cl at 2.02 Å
P ×2 at 0.2728 0.2444 0.6078; neighbours 2 N at 1.57–1.59 Å, 2 Cl at 1.99 Å
N ×2 at 0.2794 0.0897 0.7241; neighbours 2 P at 1.57 Å
N ×2 at 0.9607 0.3235 0.2908; neighbours 2 P at 1.53–1.60 Å
N ×2 at 0.4172 0.3607 0.5456; neighbours 2 P at 1.59 Å
N ×2 at 0.7434 0.3874 0.8609; neighbours 1 N at 1.10 Å
N ×2 at 0.6310 0.4207 0.8443; neighbours 1 N at 1.10 Å
N ×2 at 0.5484 0.1724 0.7343; neighbours 2 P at 1.59 Å
Cl ×2 at 0.6653 0.1255 0.4344; neighbours 1 P at 1.99 Å
Cl ×2 at 0.0713 0.0525 0.3071; neighbours 1 P at 2.02 Å
Cl ×2 at 0.3191 0.5532 0.7836; neighbours 1 P at 1.97 Å
Cl ×2 at 0.5110 0.1265 0.1790; neighbours 1 P at 1.98 Å
Cl ×2 at 0.0687 0.3196 0.6817; neighbours 1 P at 1.99 Å
Cl ×2 at 0.2531 0.2345 0.4425; neighbours 1 P at 1.99 Å
Cl ×2 at 0.9876 0.2786 0.0461; neighbours 1 P at 2.02 Å
Cl ×2 at 0.2841 0.0140 0.0066; neighbours 1 P at 1.99 Å
O ×2 at 0.7529 0.6697 0.8825; neighbours 1 P at 1.46 Å
O ×2 at 0.2723 0.6435 0.5210; neighbours 2 P at 1.57–1.65 Å
Volume 444.7 Å³ per formula unit, formation energy -1429 kJ/mol

---

### P2NCl5O
Space group P2_1/c (No. 14), 144 atoms in the conventional cell
Cell: a = 12.450 Å, b = 19.087 Å, c = 14.874 Å, β = 109.46 °
P ×4 at 0.9795 0.2452 0.9483; neighbours 1 O at 1.46 Å, 1 N at 1.58 Å, 2 Cl at 2.01 Å
P ×4 at 0.5229 0.7466 0.5451; neighbours 1 O at 1.46 Å, 1 N at 1.59 Å, 2 Cl at 2.01 Å
P ×4 at 0.8034 0.2232 0.7598; neighbours 1 N at 1.53 Å, 3 Cl at 1.96 Å
P ×4 at 0.5504 0.5144 0.7789; neighbours 1 O at 1.46 Å, 1 N at 1.59 Å, 2 Cl at 2.01 Å
P ×4 at 0.7379 0.4918 0.9552; neighbours 1 N at 1.53 Å, 3 Cl at 1.96–1.99 Å
P ×4 at 0.7955 0.5025 0.5321; neighbours 1 N at 1.53 Å, 3 Cl at 1.96–1.98 Å
P ×4 at 0.6873 0.7926 0.7292; neighbours 1 N at 1.53 Å, 3 Cl at 1.97 Å
P ×4 at 0.0278 0.9963 0.7781; neighbours 1 O at 1.46 Å, 1 N at 1.59 Å, 2 Cl at 2.01 Å
N ×4 at 0.0867 0.5014 0.3909; neighbours 2 P at 1.53–1.59 Å
N ×4 at 0.1309 0.7547 0.6425; neighbours 2 P at 1.53–1.58 Å
N ×4 at 0.3330 0.5162 0.1506; neighbours 2 P at 1.53–1.59 Å
N ×4 at 0.3713 0.2475 0.8588; neighbours 2 P at 1.53–1.59 Å
Cl ×4 at 0.5817 0.8863 0.2486; neighbours 1 P at 2.02 Å
Cl ×4 at 0.6176 0.2721 0.9231; neighbours 1 P at 2.02 Å
Cl ×4 at 0.8921 0.9337 0.2785; neighbours 1 P at 2.01 Å
Cl ×4 at 0.8129 0.9858 0.9064; neighbours 1 P at 1.96 Å
Cl ×4 at 0.0291 0.6503 0.4956; neighbours 1 P at 2.01 Å
Cl ×4 at 0.8188 0.9172 0.4884; neighbours 1 P at 1.99 Å
Cl ×4 at 0.7264 0.3666 0.2616; neighbours 1 P at 1.97 Å
Cl ×4 at 0.8856 0.7663 0.0965; neighbours 1 P at 2.01 Å
Cl ×4 at 0.8930 0.2923 0.1741; neighbours 1 P at 1.98 Å
Cl ×4 at 0.3032 0.0802 0.9556; neighbours 1 P at 1.97 Å
Cl ×4 at 0.8582 0.4205 0.9906; neighbours 1 P at 1.96 Å
Cl ×4 at 0.4656 0.5339 0.3446; neighbours 1 P at 2.01 Å
Cl ×4 at 0.8170 0.7413 0.8167; neighbours 1 P at 1.97 Å
Cl ×4 at 0.5389 0.8295 0.4671; neighbours 1 P at 2.01 Å
Cl ×4 at 0.6816 0.2881 0.6898; neighbours 1 P at 1.96 Å
Cl ×4 at 0.7507 0.8821 0.7046; neighbours 1 P at 1.97 Å
Cl ×4 at 0.6540 0.0184 0.5460; neighbours 1 P at 1.97 Å
Cl ×4 at 0.0730 0.5953 0.2335; neighbours 1 P at 2.02 Å
Cl ×4 at 0.3005 0.5824 0.4815; neighbours 1 P at 1.98 Å
Cl ×4 at 0.5928 0.6833 0.3084; neighbours 1 P at 1.98 Å
O ×4 at 0.0005 0.1997 0.5203; neighbours 1 P at 1.46 Å
O ×4 at 0.9045 0.4940 0.2418; neighbours 1 P at 1.46 Å
O ×4 at 0.5063 0.8184 0.9902; neighbours 1 P at 1.46 Å
O ×4 at 0.4463 0.9896 0.3035; neighbours 1 P at 1.46 Å
Volume 208.3 Å³ per formula unit, formation energy -853 kJ/mol

---

### P6N7ClO19
Space group P1 (No. 1), 66 atoms in the conventional cell
Cell: a = 7.114 Å, b = 8.932 Å, c = 17.860 Å, α = 81.29 °, β = 78.75 °, γ = 71.85 °
P: neighbours 4 O at 1.44–1.64 Å
N: neighbours 0 to 1 O at 1.08–1.44 Å, 0 to 1 Cl at 1.67 Å, 0 to 1 N at 1.22 Å
Cl: neighbours 1 N at 1.67 Å
O: neighbours 0 to 1 N at 1.08–1.44 Å, 0 to 2 P at 1.44–1.64 Å
Volume 526.4 Å³ per formula unit, formation energy -2981 kJ/mol